## Polymorphs of Li2Sn3P4O14 (computed, ±15 kJ/mol)

1) P-1, 312.9 Å³ per formula unit, energy above the lowest 0.0 kJ/mol; a = 5.676 Å, b = 6.922 Å, c = 16.569 Å, α = 89.6 °, β = 86.8 °, γ = 74.3 °
   Li: 4 O at 1.89–2.25 Å
   Sn: 4 to 6 O at 2.11–2.90 Å
   P: 4 O at 1.50–1.62 Å
   O: 1 to 2 P at 1.50–1.62 Å, 0 to 2 Sn at 2.11–2.90 Å, 0 to 3 Li at 1.89–2.25 Å

2) P1, 317.3 Å³ per formula unit, energy above the lowest 31.6 kJ/mol; a = 6.272 Å, b = 7.382 Å, c = 8.013 Å, α = 104.1 °, β = 99.2 °, γ = 113.1 °
   Li: 4 O at 1.89–2.28 Å
   Sn: 4 to 6 O at 2.13–2.82 Å
   P: 4 O at 1.49–1.64 Å
   O: 1 to 2 P at 1.49–1.64 Å, 0 to 2 Sn at 2.13–2.82 Å, 0 to 1 Li at 1.89–2.28 Å

3) P2_1, 365.3 Å³ per formula unit, energy above the lowest 15.1 kJ/mol; a = 7.451 Å, b = 8.785 Å, c = 11.399 Å, β = 101.8 °
   Li: 3 to 4 O at 1.82–2.25 Å
   Sn: 3 to 4 O at 2.09–2.78 Å
   P: 4 O at 1.47–1.63 Å
   O: 1 to 2 P at 1.47–1.63 Å, 0 to 1 Li at 1.82–2.25 Å, 0 to 1 Sn at 2.09–2.78 Å


## Polymorphs of Li2SnB2O6 (±1.7 kcal/mol)

A) P1, 116.3 Å³ per formula unit, energy above the lowest 0.5 kcal/mol; a = 5.243 Å, b = 8.605 Å, c = 10.318 Å, α = 90.0 °, β = 88.2 °, γ = 89.8 °
   Li: 4 to 5 O at 1.82–2.40 Å
   Sn: 6 O at 1.99–2.31 Å
   B: 3 O at 1.35–1.40 Å
   O: 1 B at 1.35–1.40 Å, 1 to 3 Li at 1.82–2.40 Å, 1 Sn at 1.99–2.31 Å
B) P-1, 128.3 Å³ per formula unit, energy above the lowest 14.1 kcal/mol; a = 5.047 Å, b = 6.854 Å, c = 7.893 Å, α = 70.0 °, β = 89.1 °, γ = 89.5 °
   Li: 4 O at 1.85–2.07 Å
   Sn: 6 O at 1.96–2.91 Å
   B: 3 O at 1.31–1.42 Å
   O: 1 B at 1.31–1.42 Å, 0 to 2 Sn at 1.96–2.91 Å, 1 to 2 Li at 1.85–2.07 Å
C) P2_1, 114.7 Å³ per formula unit, energy above the lowest 0.0 kcal/mol; a = 5.144 Å, b = 8.862 Å, c = 10.078 Å, β = 92.5 °
   Li: 4 to 5 O at 1.85–2.44 Å
   Sn: 5 to 6 O at 1.95–2.19 Å
   B: 3 O at 1.34–1.40 Å
   O: 1 B at 1.34–1.40 Å, 0 to 3 Li at 1.85–2.44 Å, 0 to 1 Sn at 1.95–2.19 Å


## Polymorphs of Li2SnP2O7 (±8 kJ/mol)

a) P2_1/c, 147.1 Å³ per formula unit, energy above the lowest 9.9 kJ/mol; a = 8.513 Å, b = 5.004 Å, c = 14.795 Å, β = 111.0 °
   Li: 4 to 5 O at 1.92–2.32 Å
   Sn: 6 O at 2.17–2.90 Å
   P: 4 O at 1.50–1.62 Å
   O: 1 to 2 P at 1.50–1.62 Å, 0 to 2 Li at 1.92–2.32 Å, 0 to 1 Sn at 2.17–2.90 Å
b) Cc, 158.6 Å³ per formula unit, energy above the lowest 36.5 kJ/mol; a = 15.180 Å, b = 5.117 Å, c = 9.228 Å, β = 117.7 °
   Li: 4 O at 1.88–2.03 Å
   Sn: 5 O at 2.24–2.91 Å
   P: 4 O at 1.49–1.63 Å
   O: 1 to 2 P at 1.49–1.63 Å, 0 to 2 Li at 1.88–2.03 Å, 0 to 1 Sn at 2.24–2.91 Å
c) C2/c, 143.3 Å³ per formula unit, energy above the lowest 0.0 kJ/mol; a = 7.143 Å, b = 12.416 Å, c = 12.928 Å, β = 90.4 °
   Li: 4 O at 1.88–2.11 Å
   Sn: 5 O at 2.19–2.92 Å
   P: 4 O at 1.49–1.63 Å
   O: 1 to 2 P at 1.49–1.63 Å, 0 to 2 Li at 1.88–2.11 Å, 0 to 2 Sn at 2.19–2.92 Å
d) P-1, 147.8 Å³ per formula unit, energy above the lowest 13.4 kJ/mol; a = 5.109 Å, b = 7.466 Å, c = 8.489 Å, α = 66.0 °, β = 88.2 °, γ = 88.6 °
   Li: 4 to 5 O at 1.91–2.35 Å
   Sn: 5 O at 2.24–2.79 Å
   P: 4 O at 1.50–1.62 Å
   O: 1 to 2 P at 1.50–1.62 Å, 0 to 1 Sn at 2.24–2.79 Å, 0 to 2 Li at 1.91–2.35 Å
e) P2_1/c, 148.7 Å³ per formula unit, energy above the lowest 21.2 kJ/mol; a = 9.146 Å, b = 4.905 Å, c = 15.416 Å, β = 120.7 °
   Li: 4 O at 1.91–2.13 Å
   Sn: 4 O at 2.19–2.82 Å
   P: 4 O at 1.51–1.64 Å
   O: 1 to 2 P at 1.51–1.64 Å, 0 to 2 Li at 1.91–2.13 Å, 0 to 1 Sn at 2.19–2.82 Å
f) P2_1/c, 146.9 Å³ per formula unit, energy above the lowest 14.4 kJ/mol; a = 4.991 Å, b = 15.974 Å, c = 8.870 Å, β = 123.8 °
   Li: 4 O at 1.90–2.36 Å
   Sn: 5 O at 2.19–2.92 Å
   P: 4 O at 1.50–1.60 Å
   O: 1 to 2 P at 1.50–1.60 Å, 0 to 2 Li at 1.90–2.36 Å, 0 to 1 Sn at 2.19–2.92 Å
g) P1, 151.5 Å³ per formula unit, energy above the lowest 39.0 kJ/mol; a = 7.026 Å, b = 9.511 Å, c = 10.822 Å, α = 103.9 °, β = 107.1 °, γ = 109.2 °
   Li: 3 to 5 O at 1.83–2.37 Å
   Sn: 4 to 5 O at 2.10–2.93 Å
   P: 4 O at 1.49–1.64 Å
   O: 1 to 2 P at 1.49–1.64 Å, 0 to 3 Li at 1.83–2.37 Å, 0 to 2 Sn at 2.10–2.93 Å
h) P-1, 142.7 Å³ per formula unit, energy above the lowest 2.7 kJ/mol; a = 5.157 Å, b = 6.895 Å, c = 9.220 Å, α = 107.8 °, β = 92.9 °, γ = 111.5 °
   Li: 4 O at 1.88–2.12 Å
   Sn: 4 O at 2.18–2.51 Å
   P: 4 O at 1.49–1.61 Å
   O: 1 to 2 P at 1.49–1.61 Å, 0 to 3 Li at 1.88–2.12 Å, 0 to 1 Sn at 2.18–2.51 Å


## Polymorphs of Li2SnPb (±0.6 kcal/mol)

1) R3m, 81.9 Å³ per formula unit, relative energy 0.0 kcal/mol
   Li: 4 Pb at 2.98 Å, 4 Sn at 2.98 Å
   Li: 4 Pb at 2.98 Å, 4 Sn at 2.98 Å
   Sn: 8 Li at 2.98–2.99 Å, 6 Pb at 3.44–3.46 Å
   Pb: 8 Li at 2.98–3.00 Å, 6 Sn at 3.44–3.46 Å

2) R3m, 82.1 Å³ per formula unit, relative energy 0.0 kcal/mol
   Li: 4 Pb at 2.95–3.09 Å, 4 Sn at 2.96–3.09 Å
   Li: 4 Pb at 2.94–3.00 Å, 4 Sn at 2.94–3.00 Å
   Sn: 8 Li at 2.94–3.09 Å, 6 Pb at 3.36–3.54 Å
   Pb: 8 Li at 2.94–3.09 Å, 6 Sn at 3.36–3.54 Å